PbMO3 in Pm-3m (No. 221): M = Ti, Zr and Hf (calculated, ±0.7 kcal/mol per atom)

compound	a (Å)	M–O distance (Å)	energy of formation (kcal/mol)
PbTiO3	3.913	1.96	-282
PbZrO3	4.136	2.07	-302
PbHfO3	4.116	2.06	-310

* * *

PbH6CNZ3 in Pm (No. 6): Z = Cl, Br and I (±0.05 eV/atom)

- PbH6CNCl3: a 5.653 Å, b 5.597 Å, c 5.727 Å, β 92.9 °, volume per formula unit 181.0 Å³, Z–Pb distance 2.77 Å, energy of formation -0.641 eV/atom
- PbH6CNBr3: a 5.902 Å, b 5.851 Å, c 5.954 Å, β 93.3 °, volume per formula unit 205.3 Å³, Z–Pb distance 2.87 Å, energy of formation -0.521 eV/atom
- PbH6CNI3: a 6.299 Å, b 6.228 Å, c 6.313 Å, β 92.6 °, volume per formula unit 247.4 Å³, Z–Pb distance 3.03 Å, energy of formation -0.390 eV/atom

* * *

PbHQO in Pnma (No. 62): Q = Cl, Br and I (±0.05 eV per atom)

compound: PbHClO, PbHBrO, PbHIO
a (Å): 7.022, 7.303, 7.723
b (Å): 4.005, 4.062, 4.169
c (Å): 9.603, 9.914, 10.353
volume per formula unit (Å³): 67.5, 73.5, 83.3
Q–Pb distance (Å): 3.00, 3.17, 3.40
formation energy (eV per formula unit): -4.82, -4.39, -3.89